Crystal structure (calculated, ±0.05 eV per atom)

K3GdH6C6O15
Space group P-1 (No. 2), 62 atoms in the conventional cell
Cell: a = 8.399 Å, b = 9.264 Å, c = 9.618 Å, α = 98.45 °, β = 90.86 °, γ = 95.96 °
K ×2 at 0.7095 0.8599 0.8876
K ×2 at 0.9564 0.6845 0.6105
K ×2 at 0.6538 0.2120 0.6993
Gd ×2 at 0.7704 0.6435 0.2205
H ×2 at 0.7299 0.8904 0.4684
H ×2 at 0.6261 0.7531 0.4980
H ×2 at 0.6211 0.9911 0.2089
H ×2 at 0.5718 0.1167 0.3161
H ×2 at 0.8591 0.1420 0.0280
H ×2 at 0.7282 0.2382 0.0032
C ×2 at 0.5297 0.4235 0.9997
C ×2 at 0.0330 0.4577 0.0558
C ×2 at 0.9289 0.9749 0.2115
C ×2 at 0.0349 0.9206 0.3225
C ×2 at 0.6754 0.3893 0.3992
C ×2 at 0.5085 0.4245 0.3478
O ×2 at 0.6538 0.4173 0.0710
O ×2 at 0.5508 0.6842 0.0721
O ×2 at 0.9874 0.4900 0.1790
O ×2 at 0.8741 0.6357 0.9853
O ×2 at 0.8037 0.8906 0.1691
O ×2 at 0.9992 0.7891 0.3420
O ×2 at 0.7886 0.4916 0.3991
O ×2 at 0.5089 0.5458 0.3039
O ×2 at 0.9722 0.0943 0.1727
O ×2 at 0.1467 0.0080 0.3801
O ×2 at 0.6890 0.2677 0.4341
O ×2 at 0.3899 0.3330 0.3534
O ×2 at 0.6652 0.8040 0.4206
O ×2 at 0.5283 0.0373 0.2437
O ×2 at 0.7841 0.1594 0.9554
Volume 368.0 Å³ per formula unit, formation energy −51.63 eV per formula unit